Relaxed crystal structures (calculated, ±5 kJ/mol per atom)

CuSiO4
Space group R-3 (No. 148), 108 atoms in the conventional cell
Cell: a = 14.399 Å, c = 7.728 Å
Cu ×18 at 0.5906 0.9899 0.9441; neighbours 4 O at 1.91–1.93 Å
Si ×18 at 0.6256 0.1170 0.2952; neighbours 4 O at 1.62 Å
O ×18 at 0.7384 0.2237 0.2477; neighbours 2 Si at 1.62 Å
O ×18 at 0.6316 0.9500 0.7342; neighbours 1 Si at 1.63 Å, 2 Cu at 1.91 Å
O ×18 at 0.5555 0.0592 0.1240; neighbours 1 Si at 1.62 Å, 2 Cu at 1.92 Å
O ×18 at 0.6666 0.2436 0.7944; neighbours 2 O at 1.43 Å
Volume 77.1 Å³ per formula unit, formation energy -1021 kJ/mol

TlBaBi2O6
Space group P2_1 (No. 4), 20 atoms in the conventional cell
Cell: a = 3.833 Å, b = 3.929 Å, c = 22.815 Å, β = 93.22 °
Ba ×2 at 0.6927 0.7575 0.8259; neighbours 9 O at 2.64–3.11 Å
Tl ×2 at 0.2342 0.2749 0.9510; neighbours 6 O at 1.98–3.07 Å
Bi ×2 at 0.0957 0.7566 0.5645; neighbours 5 O at 2.08–2.22 Å
Bi ×2 at 0.8474 0.7570 0.2951; neighbours 4 O at 2.15–2.17 Å
O ×2 at 0.8340 0.2571 0.2546; neighbours 2 Bi at 2.17 Å, 2 Ba at 2.65 Å
O ×2 at 0.1630 0.2566 0.5250; neighbours 3 Bi at 2.18–2.22 Å
O ×2 at 0.7374 0.6686 0.9613; neighbours 5 Tl at 2.04–3.07 Å, 1 Ba at 3.11 Å
O ×2 at 0.3850 0.2568 0.3970; neighbours 2 Bi at 2.08–2.13 Å
O ×2 at 0.6667 0.2578 0.7482; neighbours 2 Bi at 2.15 Å, 2 Ba at 2.64 Å
O ×2 at 0.7948 0.7573 0.1357; neighbours 1 Tl at 1.98 Å, 4 Ba at 2.88 Å
Volume 171.5 Å³ per formula unit, formation energy -1290 kJ/mol

Ba4Cd3Gd2S10
Space group Cmc2_1 (No. 36), 76 atoms in the conventional cell
Cell: a = 4.148 Å, b = 17.888 Å, c = 26.524 Å
Ba ×4 at 0.0000 0.4238 0.1565; neighbours 7 S at 3.08–3.28 Å
Ba ×4 at 0.0000 0.4026 0.3386; neighbours 8 S at 3.11–3.56 Å
Ba ×4 at 0.5000 0.3394 0.8913; neighbours 8 S at 3.09–3.50 Å
Ba ×4 at 0.0000 0.1626 0.1101; neighbours 7 S at 3.12–3.28 Å
Gd ×4 at 0.0000 0.0797 0.2539; neighbours 6 S at 2.75–2.80 Å
Gd ×4 at 0.0000 0.4967 0.4996; neighbours 6 S at 2.75–2.83 Å
Cd ×4 at 0.5000 0.2807 0.2312; neighbours 4 S at 2.45–2.65 Å
Cd ×4 at 0.0000 0.1619 0.9616; neighbours 4 S at 2.42–2.70 Å
Cd ×4 at 0.0000 0.1558 0.5441; neighbours 4 S at 2.50–2.68 Å
S ×4 at 0.5000 0.0754 0.3221; neighbours 2 Gd at 2.75 Å, 3 Ba at 3.12–3.16 Å
S ×4 at 0.5000 0.1566 0.0184; neighbours 2 Cd at 2.56 Å, 1 Gd at 2.79 Å, 2 Ba at 3.20 Å
S ×4 at 0.5000 0.2669 0.7686; neighbours 2 Cd at 2.45 Å, 1 Gd at 2.77 Å, 2 Ba at 3.50–3.56 Å
S ×4 at 0.0000 0.4090 0.6836; neighbours 2 Gd at 2.80 Å, 3 Ba at 3.08–3.12 Å
S ×4 at 0.0000 0.0743 0.7467; neighbours 1 Cd at 2.63 Å, 1 Gd at 2.76 Å, 4 Ba at 3.17–3.23 Å
S ×4 at 0.5000 0.2918 0.1316; neighbours 2 Cd at 2.50–2.65 Å, 4 Ba at 3.16–3.21 Å
S ×4 at 0.0000 0.2134 0.8774; neighbours 1 Cd at 2.42 Å, 4 Ba at 3.09–3.11 Å
S ×4 at 0.0000 0.0116 0.5713; neighbours 1 Cd at 2.68 Å, 2 Gd at 2.83 Å, 3 Ba at 3.28 Å
S ×4 at 0.0000 0.0173 0.9320; neighbours 1 Cd at 2.70 Å, 2 Gd at 2.75 Å, 3 Ba at 3.36–3.53 Å
S ×4 at 0.5000 0.1527 0.4897; neighbours 2 Cd at 2.53 Å, 1 Gd at 2.80 Å, 2 Ba at 3.34 Å
Volume 492.0 Å³ per formula unit, formation energy -3546 kJ/mol

MgSi2
Space group P-1 (No. 2), 12 atoms in the conventional cell
Cell: a = 3.398 Å, b = 6.741 Å, c = 9.395 Å, α = 94.84 °, β = 98.22 °, γ = 91.85 °
Mg ×2 at 0.4947 0.6245 0.7496; neighbours 6 Si at 2.74–2.92 Å, 4 Mg at 3.37–3.40 Å
Mg ×2 at 0.5048 0.1251 0.7504; neighbours 6 Si at 2.74–2.92 Å, 4 Mg at 3.37–3.40 Å
Si ×2 at 0.2222 0.8739 0.9561; neighbours 4 Si at 2.48–2.64 Å, 3 Mg at 2.74–2.92 Å
Si ×2 at 0.7807 0.8762 0.5440; neighbours 4 Si at 2.47–2.66 Å, 3 Mg at 2.74–2.92 Å
Si ×2 at 0.2228 0.3731 0.9565; neighbours 4 Si at 2.48–2.64 Å, 3 Mg at 2.75–2.91 Å
Si ×2 at 0.7801 0.3771 0.5443; neighbours 4 Si at 2.47–2.65 Å, 3 Mg at 2.75–2.91 Å
Volume 53.0 Å³ per formula unit, formation energy 69 kJ/mol

ScI3
Space group P6_3/mmc (No. 194), 8 atoms in the conventional cell
Cell: a = 10.371 Å, c = 3.777 Å
Sc ×2 at 0.3333 0.6667 0.7500; neighbours 6 I at 2.89 Å
I ×6 at 0.2113 0.4226 0.2500; neighbours 2 Sc at 2.89 Å
Volume 175.9 Å³ per formula unit, formation energy -501 kJ/mol
Same arrangement of atoms: TmBr3

K2CuSbBr6
Space group Fm-3m (No. 225), 40 atoms in the conventional cell
Cell: a = 10.725 Å
K ×8 at 0.7500 0.2500 0.2500; neighbours 12 Br at 3.79 Å
Cu ×4 at 0.0000 0.5000 0.0000; neighbours 6 Br at 2.60 Å
Sb ×4 at 0.0000 0.0000 0.0000; neighbours 6 Br at 2.76 Å
Br ×24 at 0.7573 0.5000 0.0000; neighbours 1 Cu at 2.60 Å, 1 Sb at 2.76 Å, 4 K at 3.79 Å
Volume 308.4 Å³ per formula unit, formation energy -1067 kJ/mol
Same arrangement of atoms: K2LiTaBr6, Rb2LiAsF6, Cs2AgCeCl6, Cs2HgScI6

YMoO3
Space group Pnma (No. 62), 20 atoms in the conventional cell
Cell: a = 5.787 Å, b = 7.735 Å, c = 5.372 Å
Y ×4 at 0.4273 0.7500 0.5217; neighbours 8 O at 2.21–2.76 Å
Mo ×4 at 0.0000 0.5000 0.5000; neighbours 6 O at 2.09 Å
O ×8 at 0.8084 0.4355 0.1827; neighbours 2 Mo at 2.09 Å, 3 Y at 2.27–2.76 Å
O ×4 at 0.9373 0.2500 0.6363; neighbours 2 Mo at 2.10 Å, 2 Y at 2.21–2.27 Å
Volume 60.1 Å³ per formula unit, formation energy -1343 kJ/mol

LiTlHPO3
Space group C2 (No. 5), 28 atoms in the conventional cell
Cell: a = 14.492 Å, b = 5.001 Å, c = 5.322 Å, β = 90.24 °
Li ×4 at 0.2481 0.9500 0.8164; neighbours 4 O at 1.92–1.95 Å
Tl ×4 at 0.0919 0.9810 0.2515; neighbours 5 O at 2.62–3.00 Å
P ×4 at 0.3537 0.9419 0.3145; neighbours 1 H at 1.41 Å, 3 O at 1.52 Å
H ×4 at 0.4366 0.0527 0.2247; neighbours 1 P at 1.41 Å
O ×4 at 0.2770 0.0679 0.1564; neighbours 1 P at 1.53 Å, 2 Li at 1.95 Å, 1 Tl at 2.77 Å
O ×4 at 0.3484 0.0162 0.5916; neighbours 1 P at 1.52 Å, 1 Li at 1.92 Å, 2 Tl at 2.62–2.93 Å
O ×4 at 0.3614 0.6409 0.2771; neighbours 1 P at 1.52 Å, 1 Li at 1.92 Å, 2 Tl at 2.72–3.00 Å
Volume 96.4 Å³ per formula unit, formation energy -1233 kJ/mol


Relaxed crystal structure

### MoH2O4
Space group P1 (No. 1), 14 atoms in the conventional cell
Cell: a = 3.343 Å, b = 5.827 Å, c = 8.000 Å, α = 89.17 °, β = 89.07 °, γ = 73.67 °
Mo ×1 at 0.8028 0.7773 0.7729; neighbours 5 O at 1.68–2.21 Å
Mo ×1 at 0.1646 0.2288 0.2503; neighbours 5 O at 1.70–2.22 Å
H ×1 at 0.6181 0.5763 0.1158; neighbours 1 O at 0.97 Å
H ×1 at 0.0182 0.3349 0.7888; neighbours 1 O at 0.99 Å
H ×1 at 0.6636 0.1631 0.6222; neighbours 1 O at 0.98 Å
H ×1 at 0.3743 0.8221 0.3641; neighbours 1 O at 0.97 Å
O ×1 at 0.3443 0.2959 0.4359; neighbours 1 Mo at 1.70 Å
O ×1 at 0.6208 0.7190 0.5879; neighbours 1 Mo at 1.68 Å
O ×1 at 0.6094 0.1803 0.1223; neighbours 2 Mo at 1.75–2.22 Å
O ×1 at 0.3565 0.8224 0.9017; neighbours 2 Mo at 1.76–2.21 Å
O ×1 at 0.1243 0.4665 0.8280; neighbours 1 H at 0.99 Å, 1 Mo at 1.88 Å
O ×1 at 0.8443 0.5407 0.1948; neighbours 1 H at 0.97 Å, 1 Mo at 1.88 Å
O ×1 at 0.8542 0.0900 0.7117; neighbours 1 H at 0.98 Å, 1 Mo at 1.93 Å
O ×1 at 0.1312 0.9201 0.3056; neighbours 1 H at 0.97 Å, 1 Mo at 1.88 Å
Volume 74.7 Å³ per formula unit, formation energy -973 kJ/mol